Crystal structures (computed, from a machine-learned potential, ±1.2 kcal/mol per atom)

Li3Mn5Cr3O16
Space group Cm (No. 8), 54 atoms in the conventional cell
Cell: a = 10.032 Å, b = 5.700 Å, c = 9.937 Å, β = 109.05 °
Li ×2 at 0.3142 0.0000 0.4320; neighbours 4 O at 1.90–2.00 Å
Li ×2 at 0.3160 0.5000 0.9385; neighbours 4 O at 1.91–2.00 Å
Li ×2 at 0.1831 0.5000 0.5638; neighbours 4 O at 1.90–1.99 Å
Mn ×2 at 0.0005 0.5000 0.0022; neighbours 6 O at 1.87–1.94 Å
Mn ×4 at 0.4995 0.2500 0.2471; neighbours 6 O at 1.89–1.92 Å
Mn ×4 at 0.4999 0.7482 0.7511; neighbours 6 O at 1.88–1.93 Å
Cr ×2 at 0.2491 0.5000 0.2465; neighbours 6 O at 1.97–1.99 Å
Cr ×2 at 0.4991 0.5000 0.4986; neighbours 6 O at 1.96–1.99 Å
Cr ×2 at 0.2488 0.0000 0.7518; neighbours 6 O at 1.96–1.99 Å
O ×4 at 0.1115 0.7235 0.1273; neighbours 2 Mn at 1.87–1.89 Å, 1 Cr at 1.97 Å
O ×2 at 0.3847 0.0000 0.6446; neighbours 2 Mn at 1.93 Å, 1 Cr at 1.99 Å, 1 Li at 2.00 Å
O ×2 at 0.3859 0.5000 0.1422; neighbours 2 Mn at 1.91 Å, 1 Li at 1.91 Å, 1 Cr at 1.97 Å
O ×4 at 0.3833 0.7299 0.3639; neighbours 1 Mn at 1.90 Å, 1 Li at 1.90 Å, 2 Cr at 1.96 Å
O ×2 at 0.1048 0.5000 0.8685; neighbours 3 Mn at 1.93 Å, 1 Li at 2.00 Å
O ×2 at 0.1058 0.0000 0.3623; neighbours 2 Mn at 1.92 Å, 1 Li at 1.98 Å, 1 Cr at 1.98 Å
O ×2 at 0.3925 0.5000 0.6363; neighbours 2 Mn at 1.91 Å, 1 Li at 1.99 Å, 1 Cr at 1.99 Å
O ×2 at 0.3966 0.0000 0.1306; neighbours 3 Mn at 1.89–1.91 Å
O ×4 at 0.1153 0.2309 0.6347; neighbours 1 Mn at 1.89 Å, 1 Li at 1.90 Å, 2 Cr at 1.97 Å
O ×2 at 0.1108 0.0000 0.8537; neighbours 2 Mn at 1.88 Å, 1 Cr at 1.96 Å
O ×2 at 0.1138 0.5000 0.3544; neighbours 2 Mn at 1.92 Å, 1 Li at 1.97 Å, 1 Cr at 1.99 Å
O ×4 at 0.3854 0.2263 0.8709; neighbours 2 Mn at 1.91–1.93 Å, 1 Li at 1.92 Å, 1 Cr at 1.97 Å
Volume 268.5 Å³ per formula unit, formation energy −1325 kcal/mol

CH5ClN6
Space group Pna2_1 (No. 33), 104 atoms in the conventional cell
Cell: a = 12.319 Å, b = 6.369 Å, c = 13.232 Å
H ×4 at 0.7342 0.6546 0.2159; neighbours 1 N at 1.02 Å
H ×4 at 0.5400 0.2497 0.1214; neighbours 1 N at 1.01 Å
H ×4 at 0.7137 0.7158 0.0235; neighbours 1 N at 1.01 Å
H ×4 at 0.0012 0.5072 0.1531; neighbours 1 N at 1.02 Å
H ×4 at 0.5230 0.3788 0.9403; neighbours 1 N at 1.02 Å
H ×4 at 0.5945 0.4481 0.6778; neighbours 1 N at 1.03 Å
H ×4 at 0.6842 0.1372 0.8163; neighbours 1 N at 1.02 Å
H ×4 at 0.7458 0.4754 0.4992; neighbours 1 N at 1.02 Å
H ×4 at 0.8435 0.4174 0.9581; neighbours 1 N at 1.03 Å
H ×4 at 0.5543 0.6126 0.3371; neighbours 1 N at 1.02 Å
C ×4 at 0.8922 0.2785 0.1861; neighbours 3 N at 1.31–1.34 Å
C ×4 at 0.6390 0.2475 0.4585; neighbours 3 N at 1.31–1.34 Å
N ×4 at 0.5114 0.0392 0.3983; neighbours 2 N at 1.27–1.35 Å
N ×4 at 0.7621 0.0688 0.2407; neighbours 2 N at 1.27–1.35 Å
N ×4 at 0.5561 0.3585 0.4202; neighbours 1 C at 1.34 Å, 2 N at 1.36–1.38 Å
N ×4 at 0.9789 0.2742 0.3839; neighbours 2 N at 1.27–1.36 Å
N ×4 at 0.6092 0.0479 0.4444; neighbours 1 H at 1.03 Å, 1 C at 1.34 Å, 1 N at 1.35 Å
N ×4 at 0.9823 0.3514 0.1463; neighbours 2 H at 1.01 Å, 1 C at 1.31 Å
N ×4 at 0.8081 0.6034 0.2411; neighbours 2 H at 1.02 Å, 1 N at 1.38 Å
N ×4 at 0.8111 0.3882 0.2284; neighbours 1 C at 1.34 Å, 2 N at 1.36–1.38 Å
N ×4 at 0.8596 0.0790 0.1937; neighbours 1 H at 1.03 Å, 1 C at 1.34 Å, 1 N at 1.35 Å
N ×4 at 0.5505 0.5744 0.4121; neighbours 2 H at 1.02 Å, 1 N at 1.38 Å
N ×4 at 0.7324 0.2544 0.2615; neighbours 2 N at 1.27–1.36 Å
N ×4 at 0.7281 0.3184 0.5010; neighbours 2 H at 1.01 Å, 1 C at 1.31 Å
Cl ×4 at 0.6923 0.2874 0.9947
Cl ×4 at 0.5621 0.6757 0.1516
Volume 129.8 Å³ per formula unit, formation energy 9 kcal/mol

Na5MgSbO5
Space group P1 (No. 1), 12 atoms in the conventional cell
Cell: a = 5.593 Å, b = 5.676 Å, c = 5.881 Å, α = 98.70 °, β = 97.99 °, γ = 96.75 °
Na ×1 at 0.4791 0.2862 0.1126; neighbours 4 O at 2.25–2.50 Å
Na ×1 at 0.6059 0.8919 0.3542; neighbours 4 O at 2.21–2.80 Å
Na ×1 at 0.9800 0.5658 0.2738; neighbours 5 O at 2.23–2.69 Å
Na ×1 at 0.3257 0.6871 0.8811; neighbours 4 O at 2.17–2.31 Å
Na ×1 at 0.1269 0.1260 0.5199; neighbours 4 O at 2.27–2.43 Å
Mg ×1 at 0.8373 0.4707 0.7388; neighbours 4 O at 1.89–2.06 Å
Sb ×1 at 0.9118 0.9965 0.9513; neighbours 4 O at 1.96–2.27 Å
O ×1 at 0.1887 0.9379 0.1679; neighbours 1 Sb at 1.96 Å, 5 Na at 2.27–2.50 Å
O ×1 at 0.9887 0.7961 0.6713; neighbours 1 Sb at 1.98 Å, 1 Mg at 2.06 Å, 4 Na at 2.29–2.80 Å
O ×1 at 0.7435 0.2821 0.4379; neighbours 1 Mg at 1.89 Å, 4 Na at 2.21–2.43 Å
O ×1 at 0.1110 0.3165 0.8948; neighbours 1 Mg at 2.03 Å, 1 Sb at 2.11 Å, 4 Na at 2.31–2.69 Å
O ×1 at 0.7014 0.6433 0.9962; neighbours 1 Mg at 1.97 Å, 4 Na at 2.17–2.51 Å, 1 Sb at 2.27 Å
Volume 180.9 Å³ per formula unit, formation energy −494 kcal/mol

K2Fe2P2O7F2
Space group Pbcn (No. 60), 60 atoms in the conventional cell
Cell: a = 6.804 Å, b = 11.172 Å, c = 10.362 Å
K ×8 at 0.5036 0.1746 0.0649; neighbours 2 F at 2.54–2.62 Å, 7 O at 2.76–3.52 Å
Fe ×4 at 0.0000 0.1655 0.2500; neighbours 2 F at 1.98 Å, 4 O at 2.14–2.21 Å
Fe ×4 at 0.0000 0.0000 0.0000; neighbours 2 F at 2.07 Å, 4 O at 2.10–2.13 Å
P ×8 at 0.2177 0.4219 0.2494; neighbours 4 O at 1.51–1.62 Å
O ×4 at 0.0000 0.4816 0.2500; neighbours 2 P at 1.62 Å, 2 K at 2.89 Å
O ×8 at 0.1714 0.0147 0.3288; neighbours 1 P at 1.52 Å, 2 Fe at 2.13–2.21 Å, 1 K at 3.05 Å
O ×8 at 0.2811 0.4146 0.1096; neighbours 1 P at 1.51 Å, 1 Fe at 2.10 Å, 3 K at 2.80–3.52 Å
O ×8 at 0.2018 0.3007 0.3133; neighbours 1 P at 1.51 Å, 1 Fe at 2.14 Å, 2 K at 2.76–2.97 Å
F ×8 at 0.1207 0.1543 0.0770; neighbours 2 Fe at 1.98–2.07 Å, 2 K at 2.54–2.62 Å
Volume 196.9 Å³ per formula unit, formation energy −862 kcal/mol

NbSeOF7
Space group Pnma (No. 62), 40 atoms in the conventional cell
Cell: a = 10.965 Å, b = 7.892 Å, c = 7.005 Å
Nb ×4 at 0.3467 0.2500 0.2008; neighbours 5 F at 1.83–1.89 Å, 1 O at 2.12 Å
Se ×4 at 0.5015 0.2500 0.7584; neighbours 1 O at 1.62 Å, 2 F at 1.70 Å
O ×4 at 0.4840 0.2500 0.9877; neighbours 1 Se at 1.62 Å, 1 Nb at 2.12 Å
F ×8 at 0.0988 0.5938 0.1984; neighbours 1 Se at 1.70 Å
F ×4 at 0.4826 0.2500 0.3658; neighbours 1 Nb at 1.89 Å
F ×4 at 0.2326 0.2500 0.3910; neighbours 1 Nb at 1.83 Å
F ×4 at 0.2375 0.2500 0.9972; neighbours 1 Nb at 1.86 Å
F ×8 at 0.3596 0.0114 0.1901; neighbours 1 Nb at 1.89 Å
Volume 151.6 Å³ per formula unit, formation energy −573 kcal/mol

OsSe2
Space group Pa-3 (No. 205), 12 atoms in the conventional cell
Cell: a = 5.927 Å
Os ×4 at 0.0000 0.5000 0.5000; neighbours 6 Se at 2.46 Å
Se ×8 at 0.3789 0.1211 0.8789; neighbours 3 Os at 2.46 Å, 1 Se at 2.49 Å
Volume 52.1 Å³ per formula unit, formation energy −21 kcal/mol
Same arrangement of atoms: RuTe2, MnSe2, PtBi2, PtP2